# Relaxed crystal structures (calculated, machine-learned potential, ±1.2 kcal/mol per atom)

### Zn2Si5N8
Space group Pbca (No. 61), 120 atoms in the conventional cell
Cell: a = 9.690 Å, b = 13.294 Å, c = 10.541 Å
Zn ×8 at 0.3689 0.0154 0.9153; neighbours 4 N at 2.08–2.29 Å
Zn ×8 at 0.4120 0.0511 0.6439; neighbours 3 N at 1.93–2.07 Å
Si ×8 at 0.2686 0.8424 0.6000; neighbours 4 N at 1.71–1.74 Å
Si ×8 at 0.2631 0.7223 0.8351; neighbours 4 N at 1.73–1.75 Å
Si ×8 at 0.5243 0.8403 0.7455; neighbours 4 N at 1.70–1.74 Å
Si ×8 at 0.4988 0.7839 0.0146; neighbours 4 N at 1.69–1.74 Å
Si ×8 at 0.3528 0.9594 0.1715; neighbours 4 N at 1.71–1.75 Å
N ×8 at 0.2429 0.0310 0.0747; neighbours 2 Si at 1.71–1.75 Å, 2 Zn at 1.99–2.09 Å
N ×8 at 0.4517 0.9009 0.0589; neighbours 2 Si at 1.69–1.71 Å, 2 Zn at 2.08–2.29 Å
N ×8 at 0.2360 0.8946 0.2671; neighbours 2 Si at 1.73 Å, 2 Zn at 2.07–2.21 Å
N ×8 at 0.5359 0.9681 0.7410; neighbours 2 Si at 1.70 Å, 1 Zn at 1.93 Å
N ×8 at 0.3594 0.7080 0.9739; neighbours 3 Si at 1.73–1.75 Å
N ×8 at 0.6046 0.7757 0.6240; neighbours 3 Si at 1.73–1.75 Å
N ×8 at 0.3509 0.8070 0.7392; neighbours 3 Si at 1.73 Å
N ×8 at 0.6022 0.7963 0.8822; neighbours 3 Si at 1.73 Å
Volume 169.7 Å³ per formula unit, formation energy -322 kcal/mol

### CaHgI4O8
Space group P1 (No. 1), 112 atoms in the conventional cell
Cell: a = 12.118 Å, b = 13.781 Å, c = 13.949 Å, α = 85.47 °, β = 89.80 °, γ = 89.06 °
Ca: neighbours 6 to 8 O at 2.24–2.97 Å
Hg: neighbours 3 to 4 O at 2.03–2.65 Å
I: neighbours 1 to 4 O at 1.78–2.46 Å
O: neighbours 1 to 2 I at 1.78–2.46 Å, 0 to 1 Ca at 2.24–2.97 Å, 0 to 1 Hg at 2.03–2.65 Å
Volume 290.2 Å³ per formula unit, formation energy -211 kcal/mol

### C2H12B5NO10
Space group C2/c (No. 15), 240 atoms in the conventional cell
Cell: a = 13.203 Å, b = 11.402 Å, c = 17.015 Å, β = 111.62 °
B ×8 at 0.8173 0.9085 0.3165; neighbours 4 O at 1.46 Å
B ×8 at 0.4280 0.3723 0.4679; neighbours 3 O at 1.35–1.39 Å
B ×8 at 0.0191 0.9001 0.3721; neighbours 3 O at 1.35–1.38 Å
B ×8 at 0.6687 0.8058 0.2027; neighbours 3 O at 1.35–1.38 Å
B ×8 at 0.6560 0.0126 0.2146; neighbours 3 O at 1.36–1.38 Å
H ×8 at 0.9987 0.8300 0.5875; neighbours 1 O at 0.98 Å
H ×8 at 0.1035 0.9157 0.3005; neighbours 1 O at 0.98 Å
H ×8 at 0.1709 0.1368 0.1823; neighbours 1 O at 0.98 Å
H ×8 at 0.1451 0.6822 0.2053; neighbours 1 O at 0.98 Å
H ×8 at 0.2430 0.9768 0.0488; neighbours 1 N at 1.04 Å
H ×8 at 0.2218 0.0401 0.9566; neighbours 1 N at 1.03 Å
H ×8 at 0.2754 0.1799 0.0704; neighbours 1 C at 1.09 Å
H ×8 at 0.8677 0.6746 0.0160; neighbours 1 C at 1.09 Å
H ×8 at 0.4018 0.1039 0.1151; neighbours 1 C at 1.09 Å
H ×8 at 0.3121 0.8570 0.9676; neighbours 1 C at 1.09 Å
H ×8 at 0.4192 0.9093 0.0596; neighbours 1 C at 1.09 Å
H ×8 at 0.3965 0.9747 0.9594; neighbours 1 C at 1.09 Å
C ×8 at 0.3353 0.1268 0.0569; neighbours 3 H at 1.09 Å, 1 N at 1.48 Å
C ×8 at 0.3580 0.9337 0.9990; neighbours 3 H at 1.09 Å, 1 N at 1.48 Å
N ×8 at 0.2817 0.0184 0.0135; neighbours 2 H at 1.03 Å, 2 C at 1.48 Å
O ×8 at 0.8308 0.8955 0.4049; neighbours 2 B at 1.36–1.46 Å
O ×8 at 0.9273 0.8508 0.5459; neighbours 1 H at 0.98 Å, 1 B at 1.35 Å
O ×8 at 0.5240 0.3732 0.4525; neighbours 2 B at 1.38 Å
O ×8 at 0.1158 0.9021 0.3601; neighbours 1 H at 0.98 Å, 1 B at 1.37 Å
O ×8 at 0.9233 0.9220 0.3079; neighbours 2 B at 1.35–1.47 Å
O ×8 at 0.7649 0.8038 0.2690; neighbours 2 B at 1.35–1.46 Å
O ×8 at 0.6259 0.7061 0.1590; neighbours 1 H at 0.98 Å, 1 B at 1.36 Å
O ×8 at 0.6113 0.9085 0.1753; neighbours 2 B at 1.38 Å
O ×8 at 0.1012 0.6126 0.1819; neighbours 1 H at 0.98 Å, 1 B at 1.36 Å
O ×8 at 0.7519 0.0135 0.2823; neighbours 2 B at 1.36–1.46 Å
Volume 297.7 Å³ per formula unit, formation energy -1031 kcal/mol

### CuAlCl4
Space group Pna2_1 (No. 33), 24 atoms in the conventional cell
Cell: a = 12.656 Å, b = 7.523 Å, c = 6.063 Å
Al ×4 at 0.9146 0.2502 0.4437; neighbours 4 Cl at 2.14 Å
Cu ×4 at 0.8372 0.9984 0.9370; neighbours 4 Cl at 2.34–2.36 Å
Cl ×4 at 0.9121 0.2563 0.0905; neighbours 1 Al at 2.14 Å, 1 Cu at 2.35 Å
Cl ×4 at 0.9265 0.7449 0.0649; neighbours 1 Al at 2.14 Å, 1 Cu at 2.35 Å
Cl ×4 at 0.8360 0.0132 0.5519; neighbours 1 Al at 2.14 Å, 1 Cu at 2.34 Å
Cl ×4 at 0.6623 0.9824 0.0698; neighbours 1 Al at 2.14 Å, 1 Cu at 2.36 Å
Volume 144.3 Å³ per formula unit, formation energy -206 kcal/mol

### Rb3BAs2
Space group C2/c (No. 15), 24 atoms in the conventional cell
Cell: a = 9.728 Å, b = 9.337 Å, c = 9.504 Å, β = 111.05 °
Rb ×4 at 0.5000 0.3513 0.2500; neighbours 1 B at 3.42 Å, 6 As at 3.55–3.93 Å, 8 Rb at 3.61–4.66 Å
Rb ×8 at 0.2961 0.9472 0.0170; neighbours 2 B at 3.21–3.44 Å, 6 As at 3.47–4.16 Å, 9 Rb at 3.61–4.85 Å
B ×4 at 0.5000 0.2828 0.7500; neighbours 2 As at 1.87 Å, 5 Rb at 3.21–3.44 Å
As ×8 at 0.6282 0.2785 0.6427; neighbours 1 B at 1.87 Å, 9 Rb at 3.47–4.16 Å
Volume 201.4 Å³ per formula unit, formation energy -63 kcal/mol

### RbUAsO9
Space group P2/c (No. 13), 48 atoms in the conventional cell
Cell: a = 7.176 Å, b = 15.530 Å, c = 10.148 Å, β = 134.73 °
Rb ×4 at 0.6130 0.7401 0.0431; neighbours 10 O at 2.80–3.73 Å
U ×2 at 0.5000 0.9425 0.7500; neighbours 6 O at 1.79–2.28 Å
U ×2 at 0.5000 0.4444 0.7500; neighbours 6 O at 1.80–2.27 Å
As ×2 at 0.0000 0.0066 0.7500; neighbours 4 O at 1.68 Å
As ×2 at 0.0000 0.4987 0.7500; neighbours 4 O at 1.68 Å
O ×4 at 0.7834 0.4339 0.7187; neighbours 1 As at 1.68 Å, 1 U at 2.27 Å, 1 Rb at 2.98 Å
O ×4 at 0.1582 0.4381 0.4369; neighbours 1 As at 1.68 Å, 1 U at 2.27 Å
O ×2 at 0.5000 0.8247 0.7500; neighbours 1 U at 1.83 Å, 2 Rb at 2.80 Å
O ×4 at 0.1211 0.1881 0.5712; neighbours 1 O at 1.20 Å, 2 Rb at 3.11–3.63 Å
O ×4 at 0.8390 0.1968 0.0250; neighbours 1 O at 1.20 Å, 1 Rb at 2.97 Å
O ×2 at 0.5000 0.0577 0.7500; neighbours 1 U at 1.79 Å
O ×2 at 0.5000 0.5604 0.7500; neighbours 1 U at 1.80 Å, 2 Rb at 3.73 Å
O ×4 at 0.8265 0.9426 0.7644; neighbours 1 As at 1.68 Å, 1 U at 2.24 Å
O ×4 at 0.2055 0.9287 0.4361; neighbours 1 As at 1.68 Å, 1 U at 2.28 Å, 1 Rb at 3.15 Å
O ×2 at 0.5000 0.3283 0.7500; neighbours 1 U at 1.80 Å, 2 Rb at 2.93 Å
O ×4 at 0.8117 0.6742 0.8541; neighbours 2 Rb at 3.05–3.26 Å
Volume 200.9 Å³ per formula unit, formation energy -458 kcal/mol

### ZrH2P2O6
Space group P-3m1 (No. 164), 11 atoms in the conventional cell
Cell: a = 5.439 Å, c = 5.448 Å
Zr ×1 at 0.0000 0.0000 0.5000; neighbours 6 O at 2.06 Å
P ×2 at 0.6667 0.3333 0.2014; neighbours 1 H at 1.39 Å, 3 O at 1.52 Å
H ×2 at 0.6667 0.3333 0.9466; neighbours 1 P at 1.39 Å
O ×6 at 0.3586 0.1793 0.2826; neighbours 1 P at 1.52 Å, 1 Zr at 2.06 Å
Volume 139.5 Å³ per formula unit, formation energy -604 kcal/mol

### Ca2Mg
Space group P6_3/mmc (No. 194), 6 atoms in the conventional cell
Cell: a = 3.820 Å, c = 17.372 Å
Ca ×4 at 0.6667 0.3333 0.4068; neighbours 3 Mg at 3.51 Å, 9 Ca at 3.82–3.92 Å
Mg ×2 at 0.3333 0.6667 0.2500; neighbours 6 Ca at 3.51 Å
Volume 109.8 Å³ per formula unit, formation energy 4 kcal/mol
Same arrangement of atoms: Sr2Mg